Relaxed crystal structures (computed, from a machine-learned potential, ±0.03 eV/atom)

BaB2O4
Space group Cc (No. 9), 84 atoms in the conventional cell
Cell: a = 6.551 Å, b = 27.368 Å, c = 6.788 Å, β = 91.68 °
Ba ×4 at 0.3537 0.6578 0.4927
Ba ×4 at 0.3291 0.7659 0.9849
Ba ×4 at 0.3153 0.7950 0.4776
B ×4 at 0.5397 0.5877 0.0931
B ×4 at 0.9613 0.9604 0.8990
B ×4 at 0.9754 0.9532 0.2804
B ×4 at 0.8446 0.6227 0.2861
B ×4 at 0.3932 0.8910 0.1366
B ×4 at 0.5082 0.9688 0.3146
O ×4 at 0.9257 0.9275 0.7482
O ×4 at 0.4603 0.5864 0.9016
O ×4 at 0.5502 0.5043 0.8610
O ×4 at 0.4204 0.5555 0.5865
O ×4 at 0.7255 0.6090 0.1170
O ×4 at 0.5228 0.7166 0.2486
O ×4 at 0.9967 0.6534 0.2689
O ×4 at 0.1199 0.5008 0.3838
O ×4 at 0.7756 0.6038 0.4628
O ×4 at 0.3861 0.9359 0.2447
O ×4 at 0.0131 0.7772 0.2104
O ×4 at 0.9872 0.6482 0.6994
Volume 101.4 Å³ per formula unit, formation energy −2.654 eV/atom

Ba2B10O17
Space group P-1 (No. 2), 58 atoms in the conventional cell
Cell: a = 6.691 Å, b = 9.825 Å, c = 9.984 Å, α = 76.71 °, β = 82.98 °, γ = 73.23 °
Ba ×2 at 0.7508 0.0207 0.7771
Ba ×2 at 0.7259 0.4758 0.7052
B ×2 at 0.7748 0.8020 0.1298
B ×2 at 0.9933 0.7312 0.5150
B ×2 at 0.2907 0.2952 0.6170
B ×2 at 0.5165 0.7689 0.9725
B ×2 at 0.1436 0.7565 0.0243
B ×2 at 0.7365 0.5052 0.0285
B ×2 at 0.7604 0.9927 0.4552
B ×2 at 0.1982 0.6111 0.7193
B ×2 at 0.6387 0.2517 0.4813
B ×2 at 0.2543 0.8912 0.8005
O ×2 at 0.6206 0.6238 0.9446
O ×2 at 0.8493 0.3957 0.9659
O ×2 at 0.6638 0.2306 0.9297
O ×2 at 0.3419 0.6867 0.6668
O ×2 at 0.0243 0.6297 0.6533
O ×2 at 0.6226 0.1016 0.5096
O ×2 at 0.4507 0.8668 0.8381
O ×2 at 0.8082 0.2571 0.5541
O ×2 at 0.8500 0.8680 0.5438
O ×2 at 0.3453 0.2185 0.7469
O ×2 at 0.1780 0.9894 0.6823
O ×2 at 0.0233 0.1942 0.8723
O ×2 at 0.1039 0.8399 0.8846
O ×2 at 0.2545 0.5001 0.8331
O ×2 at 0.6729 0.8296 0.0128
O ×2 at 0.0941 0.3338 0.5743
O ×2 at 0.5588 0.6567 0.4690
Volume 305.3 Å³ per formula unit, formation energy −2.900 eV/atom